## Crystal structures (calculated, from a machine-learned potential, ±3 kJ/mol per atom)

### SbBrO
Space group P2_1/c (No. 14), 36 atoms in the conventional cell
Cell: a = 8.188 Å, b = 11.153 Å, c = 9.581 Å, β = 103.40 °
Sb ×4 at 0.7894 0.5277 0.4312
Sb ×4 at 0.4009 0.2558 0.3895
Sb ×4 at 0.9826 0.1745 0.2633
Br ×4 at 0.6264 0.9007 0.4229
Br ×4 at 0.1090 0.8650 0.3803
Br ×4 at 0.3969 0.6071 0.3413
O ×4 at 0.0272 0.5707 0.4101
O ×4 at 0.2066 0.3442 0.4287
O ×4 at 0.7779 0.6689 0.2566
Volume 70.9 Å³ per formula unit, formation energy -331 kJ/mol

### ScBr2O7
Space group P-1 (No. 2), 40 atoms in the conventional cell
Cell: a = 6.080 Å, b = 8.854 Å, c = 13.979 Å, α = 84.00 °, β = 81.14 °, γ = 86.21 °
Sc ×2 at 0.4142 0.3548 0.5556
Sc ×2 at 0.5144 0.1359 0.0544
Br ×2 at 0.8950 0.2516 0.6311
Br ×2 at 0.9904 0.2218 0.1308
Br ×2 at 0.4576 0.3527 0.2885
Br ×2 at 0.4082 0.2226 0.8074
O ×2 at 0.4978 0.5544 0.5828
O ×2 at 0.4413 0.9207 0.0845
O ×2 at 0.2688 0.2898 0.7063
O ×2 at 0.4579 0.2515 0.1831
O ×2 at 0.6605 0.3751 0.9652
O ×2 at 0.0811 0.5562 0.1517
O ×2 at 0.0324 0.0888 0.3978
O ×2 at 0.3076 0.9750 0.5970
O ×2 at 0.6850 0.2062 0.5711
O ×2 at 0.9094 0.6803 0.4635
O ×2 at 0.2084 0.2575 0.0380
O ×2 at 0.1633 0.9054 0.9115
O ×2 at 0.8468 0.3427 0.9123
O ×2 at 0.8436 0.1184 0.3716
Volume 184.6 Å³ per formula unit, formation energy -534 kJ/mol

### Sm2Br2O
Space group P-3m1 (No. 164), 5 atoms in the conventional cell
Cell: a = 3.861 Å, c = 9.643 Å
Sm ×2 at 0.6667 0.3333 0.1381
Br ×2 at 0.6667 0.3333 0.6650
O ×1 at 0.0000 0.0000 0.0000
Volume 124.5 Å³ per formula unit, formation energy -1164 kJ/mol

### SrBr2O6
Space group Cc (No. 9), 36 atoms in the conventional cell
Cell: a = 7.531 Å, b = 11.615 Å, c = 7.363 Å, β = 120.21 °
Sr ×4 at 0.9941 0.3760 0.9953
Br ×4 at 0.9018 0.6862 0.9495
Br ×4 at 0.9631 0.0618 0.0267
O ×4 at 0.9718 0.5828 0.1271
O ×4 at 0.8441 0.3870 0.2360
O ×4 at 0.1753 0.2231 0.9109
O ×4 at 0.2941 0.6655 0.8944
O ×4 at 0.1036 0.8766 0.7582
O ×4 at 0.3308 0.4641 0.0682
Volume 139.2 Å³ per formula unit, formation energy -699 kJ/mol

### SrBr2O6
Space group P1 (No. 1), 9 atoms in the conventional cell
Cell: a = 4.725 Å, b = 4.871 Å, c = 7.082 Å, α = 94.98 °, β = 91.10 °, γ = 112.77 °
Sr ×1 at 0.9990 0.0698 0.1110
Br ×1 at 0.6557 0.4602 0.7917
Br ×1 at 0.3281 0.8003 0.4307
O ×1 at 0.4617 0.9381 0.2276
O ×1 at 0.3103 0.2143 0.8196
O ×1 at 0.6307 0.7884 0.8079
O ×1 at 0.9779 0.7926 0.4171
O ×1 at 0.8553 0.4889 0.9944
O ×1 at 0.2815 0.4475 0.3999
Volume 149.5 Å³ per formula unit, formation energy -664 kJ/mol

### Sr4Br6O
Space group P4_2/nmc (No. 137), 22 atoms in the conventional cell, origin choice 2
Cell: a = 9.561 Å, c = 7.213 Å
Sr ×8 at 0.2500 0.9821 0.0949
Br ×8 at 0.9518 0.0482 0.2500
Br ×4 at 0.2500 0.2500 0.3709
O ×2 at 0.7500 0.2500 0.7500
Volume 329.7 Å³ per formula unit, formation energy -2677 kJ/mol

---

### Sr5V3BrO12
Space group P6_3/m (No. 176), 42 atoms in the conventional cell
Cell: a = 10.247 Å, c = 7.274 Å
Sr ×4 at 0.6667 0.3333 0.9979; neighbours 9 O at 2.56–2.92 Å
Sr ×6 at 0.7425 0.9999 0.7500; neighbours 6 O at 2.42–3.03 Å, 2 Br at 3.20 Å
V ×6 at 0.5922 0.6274 0.7500; neighbours 4 O at 1.70–1.72 Å
Br ×2 at 0.0000 0.0000 0.0000; neighbours 6 Sr at 3.20 Å
O ×6 at 0.6677 0.5109 0.7500; neighbours 1 V at 1.72 Å, 3 Sr at 2.56–3.03 Å
O ×6 at 0.3980 0.5304 0.7500; neighbours 1 V at 1.72 Å, 3 Sr at 2.42–2.58 Å
O ×12 at 0.6443 0.7426 0.9371; neighbours 1 V at 1.70 Å, 3 Sr at 2.49–2.92 Å
Volume 330.7 Å³ per formula unit, formation energy -6192 kJ/mol

### Tc8Br13O2
Space group P2_1/c (No. 14), 46 atoms in the conventional cell
Cell: a = 7.442 Å, b = 13.036 Å, c = 13.399 Å, β = 108.68 °
Tc ×4 at 0.1185 0.0870 0.4550; neighbours 4 Tc at 2.14–2.72 Å, 3 Br at 2.52–2.93 Å
Tc ×4 at 0.8266 0.0830 0.4455; neighbours 4 Tc at 2.14–2.71 Å, 3 Br at 2.52–2.96 Å
Tc ×4 at 0.2237 0.4075 0.1687; neighbours 3 Tc at 2.14–2.72 Å, 3 Br at 2.48 Å
Tc ×4 at 0.9305 0.4117 0.1575; neighbours 3 Tc at 2.14–2.70 Å, 3 Br at 2.47–2.50 Å
Br ×4 at 0.2611 0.2571 0.0631; neighbours 2 Tc at 2.49–2.52 Å
Br ×4 at 0.7859 0.2604 0.0467; neighbours 2 Tc at 2.50–2.52 Å
Br ×4 at 0.6355 0.0738 0.2529; neighbours 2 Tc at 2.49–2.52 Å
Br ×4 at 0.1115 0.0807 0.2658; neighbours 2 Tc at 2.49–2.52 Å
Br ×4 at 0.3958 0.3177 0.3346; neighbours 1 Tc at 2.48 Å
Br ×4 at 0.8798 0.3251 0.3101; neighbours 1 Tc at 2.47 Å
Br ×2 at 0.5000 0.5000 0.0000; neighbours 4 Tc at 2.93–2.96 Å
O ×4 at 0.9184 0.9978 0.9988; neighbours 1 O at 1.21 Å
Volume 615.7 Å³ per formula unit, formation energy -696 kJ/mol

### Tc4Br7O
Space group P-1 (No. 2), 48 atoms in the conventional cell
Cell: a = 8.771 Å, b = 8.794 Å, c = 18.281 Å, α = 87.19 °, β = 84.91 °, γ = 85.01 °
Tc ×2 at 0.8124 0.5369 0.5154; neighbours 4 Tc at 2.15–2.71 Å, 3 Br at 2.49–2.79 Å
Tc ×2 at 0.6740 0.9951 0.0303; neighbours 4 Tc at 2.15–2.71 Å, 3 Br at 2.52–2.78 Å
Tc ×2 at 0.3135 0.0330 0.1139; neighbours 3 Tc at 2.16–2.65 Å, 3 Br at 2.50–2.99 Å
Tc ×2 at 0.0557 0.5069 0.3561; neighbours 3 Tc at 2.15–2.72 Å, 2 Br at 2.48–2.50 Å
Tc ×2 at 0.4837 0.8436 0.1271; neighbours 3 Tc at 2.16–2.71 Å, 3 Br at 2.49 Å
Tc ×2 at 0.8801 0.3635 0.4003; neighbours 3 Tc at 2.15–2.68 Å, 4 Br at 2.49–2.97 Å
Tc ×2 at 0.9851 0.6856 0.4739; neighbours 4 Tc at 2.15–2.72 Å, 3 Br at 2.53–2.74 Å
Tc ×2 at 0.5008 0.1818 0.0206; neighbours 4 Tc at 2.15–2.71 Å, 3 Br at 2.51–2.79 Å
Br ×2 at 0.7177 0.9490 0.1645; neighbours 2 Tc at 2.49–2.52 Å
Br ×2 at 0.6460 0.5523 0.4097; neighbours 2 Tc at 2.51 Å
Br ×2 at 0.1140 0.9011 0.0580; neighbours 2 Tc at 2.50–2.55 Å
Br ×2 at 0.3160 0.3705 0.3660; neighbours 2 Tc at 2.49 Å
Br ×2 at 0.3919 0.6220 0.0695; neighbours 2 Tc at 2.49–2.51 Å
Br ×2 at 0.0462 0.1226 0.4257; neighbours 2 Tc at 2.51–2.53 Å
Br ×2 at 0.9325 0.7705 0.3438; neighbours 2 Tc at 2.48–2.53 Å
Br ×2 at 0.4480 0.2513 0.1545; neighbours 2 Tc at 2.51–2.55 Å
Br ×2 at 0.8074 0.7129 0.9849; neighbours 3 Tc at 2.78–2.99 Å
Br ×2 at 0.7152 0.2430 0.5370; neighbours 3 Tc at 2.74–2.97 Å
Br ×2 at 0.0596 0.4749 0.2123; neighbours 1 O at 1.74 Å
Br ×2 at 0.1012 0.0807 0.2171; neighbours 1 O at 1.77 Å
Br ×2 at 0.4263 0.7238 0.2516; neighbours 1 Tc at 2.49 Å
Br ×2 at 0.7542 0.2389 0.3046; neighbours 1 Tc at 2.49 Å
O ×2 at 0.1440 0.2414 0.2635; neighbours 1 Br at 1.77 Å
O ×2 at 0.0045 0.6571 0.1768; neighbours 1 Br at 1.74 Å
Volume 349.5 Å³ per formula unit, formation energy -203 kJ/mol